## Crystal structures (computed, from a machine-learned potential, ±0.7 kcal/mol per atom)

Cs2Sn3Sb2S10
Space group P2_1/c (No. 14), 34 atoms in the conventional cell
Cell: a = 6.969 Å, b = 13.413 Å, c = 12.007 Å, β = 120.56 °
Cs ×4 at 0.5362 0.3345 0.1551; neighbours 9 S at 3.37–3.86 Å
Sn ×2 at 0.5000 0.0000 0.0000; neighbours 6 S at 2.52–2.59 Å
Sn ×4 at 0.8944 0.0525 0.3468; neighbours 5 S at 2.37–2.90 Å
Sb ×4 at 0.9944 0.1445 0.0950; neighbours 3 S at 2.43–2.51 Å
S ×4 at 0.5961 0.1724 0.9603; neighbours 1 Sb at 2.43 Å, 1 Sn at 2.52 Å, 2 Cs at 3.37–3.47 Å
S ×4 at 0.9259 0.9715 0.1328; neighbours 1 Sb at 2.46 Å, 2 Sn at 2.59–2.90 Å, 1 Cs at 3.77 Å
S ×4 at 0.4966 0.9398 0.7963; neighbours 2 Sn at 2.37–2.56 Å, 2 Cs at 3.55–3.75 Å
S ×4 at 0.0728 0.1939 0.3159; neighbours 1 Sn at 2.40 Å, 1 Sb at 2.51 Å, 2 Cs at 3.71–3.73 Å
S ×4 at 0.0715 0.8959 0.4440; neighbours 2 Sn at 2.41–2.50 Å, 2 Cs at 3.59–3.86 Å
Volume 483.2 Å³ per formula unit, formation energy -277 kcal/mol

CsTbSiS4
Space group P2_12_12_1 (No. 19), 28 atoms in the conventional cell
Cell: a = 6.333 Å, b = 6.647 Å, c = 17.488 Å
Cs ×4 at 0.4905 0.9907 0.9685; neighbours 10 S at 3.41–4.50 Å
Tb ×4 at 0.2916 0.9801 0.2276; neighbours 7 S at 2.77–2.95 Å
Si ×4 at 0.7897 0.0182 0.1664; neighbours 4 S at 2.09–2.13 Å
S ×4 at 0.0531 0.0140 0.0942; neighbours 1 Si at 2.09 Å, 1 Tb at 2.79 Å, 4 Cs at 3.49–4.19 Å
S ×4 at 0.6104 0.9284 0.7801; neighbours 1 Si at 2.12 Å, 2 Tb at 2.77–2.95 Å, 1 Cs at 3.41 Å
S ×4 at 0.5672 0.2505 0.1455; neighbours 1 Si at 2.12 Å, 2 Tb at 2.84–2.89 Å, 3 Cs at 3.58–4.50 Å
S ×4 at 0.6047 0.7528 0.1545; neighbours 1 Si at 2.13 Å, 2 Tb at 2.80–2.82 Å, 2 Cs at 3.64–3.69 Å
Volume 184.0 Å³ per formula unit, formation energy -273 kcal/mol

CsTmSiS4
Space group P2_12_12_1 (No. 19), 28 atoms in the conventional cell
Cell: a = 6.283 Å, b = 6.612 Å, c = 17.434 Å
Cs ×4 at 0.9904 0.9910 0.9693; neighbours 10 S at 3.39–4.48 Å
Tm ×4 at 0.7898 0.9781 0.2276; neighbours 7 S at 2.72–2.90 Å
Si ×4 at 0.2893 0.0185 0.1679; neighbours 4 S at 2.09–2.13 Å
S ×4 at 0.5549 0.0140 0.0954; neighbours 1 Si at 2.09 Å, 1 Tm at 2.75 Å, 4 Cs at 3.49–4.18 Å
S ×4 at 0.1042 0.9234 0.7808; neighbours 1 Si at 2.11 Å, 2 Tm at 2.72–2.90 Å, 1 Cs at 3.39 Å
S ×4 at 0.0638 0.2511 0.1475; neighbours 1 Si at 2.12 Å, 2 Tm at 2.80–2.86 Å, 3 Cs at 3.58–4.48 Å
S ×4 at 0.1016 0.7525 0.1568; neighbours 1 Si at 2.13 Å, 2 Tm at 2.75–2.80 Å, 2 Cs at 3.66–3.70 Å
Volume 181.1 Å³ per formula unit, formation energy -272 kcal/mol

CsSmS2
Space group R-3m (No. 166), 12 atoms in the conventional cell
Cell: a = 4.145 Å, c = 23.870 Å
Cs ×3 at 0.0000 0.0000 0.0000; neighbours 6 S at 3.46 Å
Sm ×3 at 0.3333 0.6667 0.1667; neighbours 6 S at 2.81 Å
S ×6 at 0.0000 0.0000 0.2286; neighbours 3 Sm at 2.81 Å, 3 Cs at 3.46 Å
Volume 118.4 Å³ per formula unit, formation energy -196 kcal/mol
Same arrangement of atoms: RbGdS2, KLuS2, CsPrS2, RbLuO2


## Crystal structure (±0.03 eV per atom)

### Cs3Ta2S11
Space group P2_1/c (No. 14), 64 atoms in the conventional cell
Cell: a = 12.045 Å, b = 8.087 Å, c = 19.349 Å, β = 103.70 °
Cs ×4 at 0.5408 0.3414 0.6433; neighbours 10 S at 3.41–4.43 Å
Cs ×4 at 0.9948 0.3189 0.6622; neighbours 12 S at 3.47–4.24 Å
Cs ×4 at 0.7684 0.1835 0.3803; neighbours 11 S at 3.39–4.39 Å
Ta ×4 at 0.7090 0.6449 0.1575; neighbours 7 S at 2.22–2.91 Å
Ta ×4 at 0.1955 0.2774 0.4944; neighbours 7 S at 2.21–2.86 Å
S ×4 at 0.9151 0.9787 0.5437; neighbours 1 S at 2.08 Å, 1 Ta at 2.48 Å, 3 Cs at 3.56–3.97 Å
S ×4 at 0.7499 0.4420 0.5308; neighbours 1 S at 2.09 Å, 1 Ta at 2.44 Å, 3 Cs at 3.55–3.79 Å
S ×4 at 0.1084 0.2228 0.8435; neighbours 1 S at 2.09 Å, 2 Ta at 2.45–2.86 Å, 3 Cs at 3.49–4.39 Å
S ×4 at 0.0023 0.6239 0.5152; neighbours 1 S at 2.09 Å, 1 Ta at 2.48 Å, 3 Cs at 3.39–3.78 Å
S ×4 at 0.5147 0.9265 0.5917; neighbours 1 S at 2.09 Å, 1 Ta at 2.45 Å, 2 Cs at 3.49–3.69 Å
S ×4 at 0.2540 0.2496 0.6112; neighbours 1 Ta at 2.21 Å, 3 Cs at 3.44–3.53 Å
S ×4 at 0.7928 0.6035 0.7167; neighbours 1 S at 2.09 Å, 1 Ta at 2.43 Å, 4 Cs at 3.50–3.99 Å
S ×4 at 0.2566 0.4929 0.9539; neighbours 1 S at 2.08 Å, 2 Ta at 2.49–2.55 Å, 3 Cs at 3.64–4.43 Å
S ×4 at 0.7684 0.4345 0.2305; neighbours 1 Ta at 2.22 Å, 4 Cs at 3.54–3.88 Å
S ×4 at 0.4740 0.2205 0.3179; neighbours 1 S at 2.09 Å, 1 Ta at 2.44 Å, 3 Cs at 3.48–3.69 Å
S ×4 at 0.6322 0.6267 0.5394; neighbours 1 S at 2.09 Å, 2 Ta at 2.44–2.91 Å, 2 Cs at 3.41–3.66 Å
Volume 457.8 Å³ per formula unit, formation energy -16.54 eV per formula unit